## Crystal structure (calculated, ±3 kJ/mol per atom)

ZnCe2P2O
Space group P-3m1 (No. 164), 6 atoms in the conventional cell
Cell: a = 3.949 Å, c = 8.675 Å
Ce ×2 at 0.3333 0.6667 0.1630; neighbours 3 O at 2.68 Å, 3 P at 2.77 Å, 3 Zn at 3.71 Å
Zn ×1 at 0.0000 0.0000 0.5000; neighbours 6 P at 2.65 Å, 6 Ce at 3.71 Å
P ×2 at 0.3333 0.6667 0.6548; neighbours 3 Zn at 2.65 Å, 3 Ce at 2.77 Å
O ×1 at 0.0000 0.0000 0.0000; neighbours 6 Ce at 2.68 Å
Volume 117.1 Å³ per formula unit, formation energy -866 kJ/mol